Relaxed crystal structures (computed, ±1.2 kcal/mol per atom)

### Sr3Ir2O7
Space group P1 (No. 1), 12 atoms in the conventional cell
Cell: a = 5.494 Å, b = 5.545 Å, c = 6.987 Å, α = 67.99 °, β = 68.34 °, γ = 61.72 °
Sr ×1 at 0.8162 0.2821 0.6602
Sr ×1 at 0.0225 0.4851 0.0141
Sr ×1 at 0.2207 0.6891 0.3982
Ir ×1 at 0.6099 0.0770 0.1944
Ir ×1 at 0.4147 0.8764 0.8546
O ×1 at 0.0133 0.9961 0.0392
O ×1 at 0.2193 0.1690 0.3319
O ×1 at 0.5305 0.4783 0.0611
O ×1 at 0.3196 0.2541 0.6980
O ×1 at 0.7115 0.6906 0.3246
O ×1 at 0.3240 0.7057 0.7211
O ×1 at 0.7978 0.7965 0.7027
Volume 168.9 Å³ per formula unit, formation energy -514 kcal/mol

---

### Mg16HgAl12
Space group R3m (No. 160), 87 atoms in the conventional cell
Cell: a = 14.723 Å, c = 9.187 Å
Mg ×9 at 0.4487 0.8975 0.5518
Mg ×9 at 0.5342 0.0683 0.7805
Mg ×3 at 0.6667 0.3333 0.3386
Mg ×9 at 0.7662 0.5324 0.8283
Mg ×18 at 0.3746 0.0273 0.0273
Al ×9 at 0.8748 0.7496 0.9394
Al ×9 at 0.6039 0.2078 0.0383
Al ×18 at 0.3343 0.8532 0.8470
Hg ×3 at 0.6667 0.3333 0.6671
Volume 574.9 Å³ per formula unit, formation energy -20 kcal/mol

* * *

Relaxed crystal structures (±0.05 eV/atom)

TiCu2In
Space group Fm-3m (No. 225), 16 atoms in the conventional cell
Cell: a = 6.185 Å
Ti ×4 at 0.0000 0.0000 0.0000
In ×4 at 0.0000 0.5000 0.0000
Cu ×8 at 0.7500 0.7500 0.7500
Volume 59.2 Å³ per formula unit, formation energy -0.208 eV/atom

---

Li4Co2Ni3FeP6O24
Space group P1 (No. 1), 40 atoms in the conventional cell
Cell: a = 8.183 Å, b = 8.198 Å, c = 8.501 Å, α = 118.73 °, β = 92.44 °, γ = 116.78 °
Li ×1 at 0.7316 0.4826 0.6295
Li ×1 at 0.2731 0.5147 0.3692
Li ×1 at 0.5938 0.8709 0.1141
Li ×1 at 0.8950 0.0601 0.7012
Fe ×1 at 0.8580 0.3079 0.1526
Co ×1 at 0.0128 0.0100 0.0214
Co ×1 at 0.4980 0.0038 0.5071
Ni ×1 at 0.1370 0.6968 0.8481
Ni ×1 at 0.3679 0.2965 0.6527
Ni ×1 at 0.6411 0.6991 0.3304
P ×1 at 0.2391 0.4781 0.0274
P ×1 at 0.5475 0.7885 0.7526
P ×1 at 0.9378 0.2127 0.4634
P ×1 at 0.0725 0.7938 0.5455
P ×1 at 0.4480 0.2050 0.2492
P ×1 at 0.7550 0.5343 0.9655
O ×1 at 0.1267 0.2381 0.5191
O ×1 at 0.3012 0.3428 0.8850
O ×1 at 0.1151 0.8503 0.7532
O ×1 at 0.5613 0.5912 0.6945
O ×1 at 0.0532 0.5767 0.4003
O ×1 at 0.2465 0.9720 0.5430
O ×1 at 0.2452 0.0086 0.1083
O ×1 at 0.4834 0.2027 0.4278
O ×1 at 0.1159 0.5257 0.9378
O ×1 at 0.6102 0.3231 0.7732
O ×1 at 0.1022 0.3255 0.0886
O ×1 at 0.4023 0.7832 0.8598
O ×1 at 0.6061 0.1840 0.1695
O ×1 at 0.9057 0.6876 0.9133
O ×1 at 0.4018 0.6935 0.2139
O ×1 at 0.8432 0.4799 0.0778
O ×1 at 0.4968 0.7966 0.5808
O ×1 at 0.7569 0.9987 0.8868
O ×1 at 0.7624 0.0308 0.4719
O ×1 at 0.9365 0.4194 0.5950
O ×1 at 0.4595 0.4142 0.2954
O ×1 at 0.8904 0.1356 0.2498
O ×1 at 0.6816 0.6723 0.0917
O ×1 at 0.8874 0.7927 0.5104
Volume 421.2 Å³ per formula unit, formation energy -2.151 eV/atom

---

CoAlW2O8
Space group P-1 (No. 2), 24 atoms in the conventional cell
Cell: a = 4.918 Å, b = 5.513 Å, c = 9.084 Å, α = 89.07 °, β = 88.51 °, γ = 89.32 °
Al ×2 at 0.2732 0.3525 0.7420
Co ×2 at 0.7567 0.6504 0.7388
W ×2 at 0.2225 0.8595 0.4942
W ×2 at 0.2451 0.8201 0.0004
O ×2 at 0.3930 0.6076 0.8725
O ×2 at 0.1269 0.6215 0.6310
O ×2 at 0.4159 0.1140 0.3935
O ×2 at 0.0635 0.1108 0.1117
O ×2 at 0.9343 0.3708 0.8684
O ×2 at 0.5941 0.3641 0.6424
O ×2 at 0.4290 0.1206 0.8903
O ×2 at 0.0957 0.1332 0.6325
Volume 123.1 Å³ per formula unit, formation energy -2.287 eV/atom

---

NaMg6CeO8
Space group P-4m2 (No. 115), 16 atoms in the conventional cell
Cell: a = 4.297 Å, c = 9.540 Å
Na ×1 at 0.5000 0.5000 0.5000
Ce ×1 at 0.0000 0.0000 0.5000
Mg ×1 at 0.0000 0.0000 0.0000
Mg ×1 at 0.5000 0.5000 0.0000
Mg ×2 at 0.0000 0.5000 0.2269
Mg ×2 at 0.0000 0.5000 0.7953
O ×2 at 0.0000 0.0000 0.2239
O ×2 at 0.5000 0.5000 0.2163
O ×2 at 0.0000 0.5000 0.4397
O ×2 at 0.0000 0.5000 0.0037
Volume 176.2 Å³ per formula unit, formation energy -2.934 eV/atom

---

MgZnMn4S8
Space group I-4m2 (No. 119), 28 atoms in the conventional cell
Cell: a = 6.848 Å, c = 11.321 Å
Mg ×2 at 0.5000 0.0000 0.2500
Mn ×8 at 0.7513 0.5000 0.3776
Zn ×2 at 0.5000 0.5000 0.0000
S ×8 at 0.7618 0.5000 0.1359
S ×8 at 0.7666 0.0000 0.1111
Volume 265.4 Å³ per formula unit, formation energy -0.955 eV/atom

---

K6Zn3Cl10
Space group P1 (No. 1), 76 atoms in the conventional cell
Cell: a = 6.275 Å, b = 12.212 Å, c = 28.757 Å, α = 90.01 °, β = 91.87 °, γ = 90.01 °
K: neighbours 6 to 7 Cl at 2.95–3.99 Å
Zn: neighbours 1 to 4 Cl at 2.24–2.68 Å
Cl: neighbours 0 to 1 Zn at 2.24–2.68 Å, 3 to 5 K at 2.95–3.99 Å
Volume 550.7 Å³ per formula unit, formation energy -1.767 eV/atom

---

Tm2RuB6
Space group Pbam (No. 55), 36 atoms in the conventional cell
Cell: a = 9.028 Å, b = 11.373 Å, c = 3.592 Å
Tm ×4 at 0.8212 0.4141 0.5000
Tm ×4 at 0.4433 0.3725 0.5000
B ×4 at 0.0535 0.4335 0.0000
B ×4 at 0.2486 0.4200 0.0000
B ×4 at 0.2914 0.2655 0.0000
B ×4 at 0.1308 0.1848 0.0000
B ×4 at 0.4818 0.2125 0.0000
B ×4 at 0.1056 0.0292 0.0000
Ru ×4 at 0.1379 0.3208 0.5000
Volume 92.2 Å³ per formula unit, formation energy -0.760 eV/atom

---

Ir4Cu2B3
Space group Amm2 (No. 38), 18 atoms in the conventional cell
Cell: a = 2.796 Å, b = 2.825 Å, c = 25.452 Å
Cu ×2 at 0.0000 0.0000 0.7226
Cu ×2 at 0.5000 0.5000 0.7794
B ×2 at 0.0000 0.0000 0.6180
B ×2 at 0.5000 0.5000 0.8854
B ×2 at 0.0000 0.5000 0.5106
Ir ×2 at 0.0000 0.0000 0.8498
Ir ×2 at 0.5000 0.5000 0.6513
Ir ×2 at 0.0000 0.5000 0.9491
Ir ×2 at 0.5000 0.0000 0.5499
Volume 100.5 Å³ per formula unit, formation energy -0.133 eV/atom